Relaxed crystal structures (computed, ±1.2 kcal/mol per atom)

Ba2CuS2O2
Space group P4/mmm (No. 123), 7 atoms in the conventional cell
Cell: a = 4.083 Å, c = 8.379 Å
Ba ×2 at 0.0000 0.0000 0.7179; neighbours 4 O at 2.74 Å, 4 S at 3.17 Å
Cu ×1 at 0.5000 0.5000 0.5000; neighbours 4 O at 2.04 Å
S ×2 at 0.5000 0.5000 0.8747; neighbours 1 S at 2.10 Å, 4 Ba at 3.17 Å
O ×2 at 0.5000 0.0000 0.5000; neighbours 2 Cu at 2.04 Å, 4 Ba at 2.74 Å
Volume 139.7 Å³ per formula unit, formation energy −290 kcal/mol

LiVF6
Space group Fm-3m (No. 225), 32 atoms in the conventional cell
Cell: a = 7.513 Å
Li ×4 at 0.0000 0.5000 0.0000; neighbours 6 F at 1.99 Å
V ×4 at 0.0000 0.0000 0.0000; neighbours 6 F at 1.77 Å
F ×24 at 0.0000 0.7647 0.0000; neighbours 1 V at 1.77 Å, 1 Li at 1.99 Å
Volume 106.0 Å³ per formula unit, formation energy −514 kcal/mol

PmN
Space group Fm-3m (No. 225), 8 atoms in the conventional cell
Cell: a = 5.054 Å
Pm ×4 at 0.5000 0.5000 0.5000; neighbours 6 N at 2.53 Å
N ×4 at 0.0000 0.0000 0.0000; neighbours 6 Pm at 2.53 Å
Volume 32.3 Å³ per formula unit, formation energy −76 kcal/mol

Pr3NS3
Space group Pnma (No. 62), 28 atoms in the conventional cell
Cell: a = 11.944 Å, b = 4.038 Å, c = 12.859 Å
Pr ×4 at 0.0928 0.7500 0.3755; neighbours 1 N at 2.28 Å, 6 S at 2.82–3.51 Å
Pr ×4 at 0.0354 0.7500 0.8493; neighbours 2 N at 2.37 Å, 6 S at 2.84–3.72 Å
Pr ×4 at 0.7296 0.7500 0.3689; neighbours 1 N at 2.30 Å, 6 S at 2.84–3.09 Å
S ×4 at 0.8555 0.7500 0.0026; neighbours 6 Pr at 2.84–3.51 Å
S ×4 at 0.7337 0.2500 0.2035; neighbours 6 Pr at 2.82–3.72 Å
S ×4 at 0.4241 0.2500 0.1063; neighbours 6 Pr at 2.86–3.16 Å
N ×4 at 0.0524 0.7500 0.2022; neighbours 4 Pr at 2.28–2.37 Å
Volume 155.0 Å³ per formula unit, formation energy −362 kcal/mol